Crystal structure (computed, machine-learned potential, ±0.7 kcal/mol per atom)

### Cs2TeO3
Space group P321 (No. 150), 12 atoms in the conventional cell
Cell: a = 6.728 Å, c = 7.837 Å
Cs ×1; neighbours 6 O at 3.11 Å
Cs ×2; neighbours 9 O at 3.10–3.84 Å
Cs ×1; neighbours 6 O at 2.95 Å
Te ×2; neighbours 3 O at 1.85 Å
O ×6; neighbours 1 Te at 1.85 Å, 5 Cs at 2.95–3.84 Å
Volume 153.6 Å³ per formula unit, formation energy -234 kcal/mol